Mixtures of solids and their lowest-energy products at 0 K (computed)

Hg2Br2 + Os: no products of lower energy found
Sb2S3 + WS2: no products of lower energy found

---

3 TaI5 + 5 In = 2 InI + 3 InI2 + Ta3I7   -89 ± 10 kcal/mol
BeCl2 + CrCl3: no products of lower energy found
PI3 + La = P + LaI3   -155 ± 2 kcal/mol

---

Pr2Se3 + PdSe: no products of lower energy found
PrBr3 + In: no products of lower energy found
3 Ag2S + 2 Ir ⟶ 6 Ag + Ir2S3   −31 ± 9 kcal/mol
NbBr5 + AgBr: no products of lower energy found
6 Np2O5 + 10 U ⟶ 7 Np + 5 NpO2 + 10 UO2   −758 ± 18 kcal/mol
2 CoS + Th ⟶ 2 Co + ThS2   −120 ± 10 kcal/mol
HfO2 + ZnO: no products of lower energy found
Lu2S3 + MgS ⟶ MgLu2S4   −3 ± 4 kcal/mol